Relaxed crystal structures (calculated, machine-learned potential, ±1.2 kcal/mol per atom)

MgBi2TiO6
Space group R3 (No. 146), 30 atoms in the conventional cell
Cell: a = 5.567 Å, c = 13.896 Å
Mg ×3; neighbours 6 O at 2.01–2.16 Å
Ti ×3; neighbours 6 O at 1.88–2.08 Å
Bi ×3; neighbours 6 O at 2.20–2.59 Å
Bi ×3; neighbours 6 O at 2.30–2.46 Å
O ×9; neighbours 1 Ti at 1.88 Å, 1 Mg at 2.16 Å, 2 Bi at 2.30–2.59 Å
O ×9; neighbours 1 Mg at 2.01 Å, 1 Ti at 2.08 Å, 2 Bi at 2.20–2.46 Å
Volume 124.3 Å³ per formula unit, formation energy -510 kcal/mol
Same arrangement of atoms: CaBi2SnO6, CrFeBi2O6, ZnPb2NbO6

SmP
Space group Fm-3m (No. 225), 8 atoms in the conventional cell
Cell: a = 5.759 Å
Sm ×4; neighbours 6 P at 2.88 Å, 12 Sm at 4.07 Å
P ×4; neighbours 6 Sm at 2.88 Å
Volume 47.7 Å³ per formula unit, formation energy -81 kcal/mol
Same arrangement of atoms: LuAs, ErP, MgY, USb

BaYBr5
Space group C2/c (No. 15), 28 atoms in the conventional cell
Cell: a = 12.033 Å, b = 8.369 Å, c = 10.968 Å, β = 112.36 °
Ba ×4; neighbours 7 Br at 3.19–3.48 Å
Y ×4; neighbours 6 Br at 2.72–2.81 Å
Br ×8; neighbours 1 Y at 2.72 Å, 1 Ba at 3.19 Å
Br ×8; neighbours 1 Y at 2.78 Å, 2 Ba at 3.23–3.48 Å
Br ×4; neighbours 2 Y at 2.81 Å, 1 Ba at 3.30 Å
Volume 255.4 Å³ per formula unit, formation energy -365 kcal/mol

Na4MgNi5O10
Space group P1 (No. 1), 20 atoms in the conventional cell
Cell: a = 5.101 Å, b = 5.422 Å, c = 7.766 Å, α = 101.60 °, β = 108.62 °, γ = 98.17 °
Na ×1; neighbours 6 O at 2.22–2.45 Å
Na ×1; neighbours 6 O at 2.22–2.46 Å
Na ×1; neighbours 6 O at 2.31–2.57 Å
Na ×1; neighbours 6 O at 2.21–2.38 Å
Mg ×1; neighbours 6 O at 2.06–2.37 Å
Ni ×1; neighbours 6 O at 1.89–2.17 Å
Ni ×1; neighbours 6 O at 2.04–2.10 Å
Ni ×1; neighbours 6 O at 2.02–2.13 Å
Ni ×1; neighbours 6 O at 1.88–1.92 Å
Ni ×1; neighbours 6 O at 1.90–2.21 Å
O ×1; neighbours 3 Ni at 1.92–2.08 Å, 1 Mg at 2.15 Å, 2 Na at 2.34–2.38 Å
O ×1; neighbours 3 Ni at 1.91–2.04 Å, 3 Na at 2.21–2.32 Å
O ×1; neighbours 3 Ni at 1.89–2.21 Å, 1 Mg at 2.09 Å, 2 Na at 2.32–2.37 Å
O ×1; neighbours 3 Ni at 1.89–2.04 Å, 3 Na at 2.29–2.57 Å
O ×1; neighbours 3 Ni at 1.90–2.17 Å, 1 Mg at 2.07 Å, 2 Na at 2.22–2.34 Å
O ×1; neighbours 3 Ni at 1.88–2.12 Å, 2 Na at 2.33–2.46 Å, 1 Mg at 2.37 Å
O ×1; neighbours 3 Ni at 1.91–2.05 Å, 3 Na at 2.23–2.37 Å
O ×1; neighbours 3 Ni at 1.89–2.19 Å, 1 Mg at 2.06 Å, 2 Na at 2.22–2.31 Å
O ×1; neighbours 3 Ni at 1.90–2.04 Å, 3 Na at 2.31 Å
O ×1; neighbours 3 Ni at 1.88–2.14 Å, 1 Mg at 2.13 Å, 2 Na at 2.38–2.45 Å
Volume 194.4 Å³ per formula unit, formation energy -680 kcal/mol

Zn13Sb10
Space group P-1 (No. 2), 92 atoms in the conventional cell
Cell: a = 10.830 Å, b = 12.179 Å, c = 17.302 Å, α = 110.13 °, β = 98.68 °, γ = 90.13 °
Zn ×2; neighbours 4 Sb at 2.69–2.72 Å, 2 Zn at 2.69–2.96 Å
Zn ×2; neighbours 4 Sb at 2.66–2.78 Å, 1 Zn at 2.76 Å
Zn ×2; neighbours 3 Sb at 2.66–2.75 Å, 3 Zn at 2.73–2.90 Å
Zn ×2; neighbours 4 Sb at 2.63–2.83 Å, 1 Zn at 2.69 Å
Zn ×2; neighbours 4 Sb at 2.64–2.77 Å, 1 Zn at 2.74 Å
Zn ×2; neighbours 4 Sb at 2.65–2.80 Å, 1 Zn at 2.75 Å
Zn ×2; neighbours 4 Sb at 2.65–2.82 Å, 1 Zn at 2.70 Å
Zn ×2; neighbours 4 Sb at 2.64–2.80 Å, 1 Zn at 2.81 Å
Zn ×2; neighbours 4 Sb at 2.66–2.96 Å, 2 Zn at 2.84–2.99 Å
Zn ×2; neighbours 4 Sb at 2.66–2.74 Å, 1 Zn at 2.70 Å
Zn ×2; neighbours 4 Sb at 2.67–2.75 Å, 1 Zn at 2.67 Å
Zn ×2; neighbours 4 Sb at 2.64–2.78 Å, 1 Zn at 2.75 Å
Zn ×2; neighbours 4 Sb at 2.66–2.77 Å, 1 Zn at 2.73 Å
Zn ×2; neighbours 4 Sb at 2.65–2.79 Å, 1 Zn at 2.68 Å
Zn ×2; neighbours 4 Sb at 2.64–2.75 Å, 1 Zn at 2.84 Å
Zn ×2; neighbours 4 Sb at 2.65–2.75 Å, 1 Zn at 2.73 Å
Zn ×2; neighbours 3 Zn at 2.63–2.99 Å, 4 Sb at 2.69–3.02 Å
Zn ×2; neighbours 4 Sb at 2.65–2.78 Å, 1 Zn at 2.69 Å
Zn ×2; neighbours 4 Sb at 2.66–2.86 Å, 1 Zn at 2.67 Å
Zn ×2; neighbours 4 Sb at 2.60–2.85 Å, 2 Zn at 2.63–2.82 Å
Zn ×2; neighbours 4 Sb at 2.68–2.79 Å, 3 Zn at 2.70–2.79 Å
Zn ×2; neighbours 4 Sb at 2.61–3.11 Å, 3 Zn at 2.79–2.90 Å
Zn ×2; neighbours 4 Sb at 2.67–2.96 Å, 2 Zn at 2.70–2.91 Å
Zn ×2; neighbours 4 Sb at 2.66–2.79 Å, 1 Zn at 2.76 Å
Zn ×2; neighbours 2 Zn at 2.68–2.81 Å, 4 Sb at 2.68–2.75 Å
Zn ×2; neighbours 4 Sb at 2.64–2.88 Å, 1 Zn at 2.91 Å
Sb ×2; neighbours 6 Zn at 2.66–2.80 Å
Sb ×2; neighbours 4 Zn at 2.65–3.11 Å, 1 Sb at 2.82 Å
Sb ×2; neighbours 6 Zn at 2.67–2.80 Å
Sb ×2; neighbours 7 Zn at 2.66–3.02 Å
Sb ×2; neighbours 6 Zn at 2.66–2.77 Å
Sb ×2; neighbours 4 Zn at 2.66–2.85 Å, 1 Sb at 2.84 Å
Sb ×2; neighbours 6 Zn at 2.61–2.82 Å
Sb ×2; neighbours 4 Zn at 2.66–2.80 Å, 2 Sb at 2.91–3.19 Å
Sb ×2; neighbours 3 Zn at 2.63 Å, 1 Sb at 2.81 Å
Sb ×2; neighbours 3 Zn at 2.64–2.66 Å, 1 Sb at 2.84 Å
Sb ×2; neighbours 6 Zn at 2.68–2.75 Å
Sb ×2; neighbours 7 Zn at 2.69–2.88 Å
Sb ×2; neighbours 4 Zn at 2.66–2.81 Å, 1 Sb at 2.81 Å
Sb ×2; neighbours 6 Zn at 2.60–2.96 Å
Sb ×2; neighbours 6 Zn at 2.68–2.78 Å
Sb ×2; neighbours 4 Zn at 2.65–2.78 Å, 1 Sb at 2.91 Å
Sb ×2; neighbours 6 Zn at 2.65–2.77 Å
Sb ×2; neighbours 6 Zn at 2.65–2.96 Å
Sb ×2; neighbours 6 Zn at 2.66–2.75 Å
Sb ×2; neighbours 3 Zn at 2.64 Å, 1 Sb at 2.82 Å
Volume 528.7 Å³ per formula unit, formation energy -40 kcal/mol

CsPbCl3
Space group Pm-3m (No. 221), 5 atoms in the conventional cell
Cell: a = 5.596 Å
Cs ×1; neighbours 12 Cl at 3.96 Å
Pb ×1; neighbours 6 Cl at 2.80 Å
Cl ×3; neighbours 2 Pb at 2.80 Å, 4 Cs at 3.96 Å
Volume 175.3 Å³ per formula unit, formation energy -192 kcal/mol
Same arrangement of atoms: NpTiO3, YbSiO3, EuVO3, CsMgF3

K3MgMnO4
Space group Cm (No. 8), 18 atoms in the conventional cell
Cell: a = 7.167 Å, b = 10.186 Å, c = 5.809 Å, β = 126.69 °
K ×4; neighbours 4 O at 2.52–2.96 Å
K ×2; neighbours 5 O at 2.70–3.03 Å
Mg ×2; neighbours 4 O at 1.86–2.02 Å
Mn ×2; neighbours 4 O at 1.86–2.15 Å
O ×4; neighbours 1 Mn at 1.86 Å, 1 Mg at 2.02 Å, 3 K at 2.66–3.01 Å
O ×2; neighbours 1 Mn at 1.86 Å, 1 Mg at 1.86 Å, 4 K at 2.82–3.03 Å
O ×2; neighbours 1 Mg at 1.93 Å, 1 Mn at 2.15 Å, 3 K at 2.52–2.70 Å
Volume 170.0 Å³ per formula unit, formation energy -360 kcal/mol

MgCu2W2O6F4
Space group P1 (No. 1), 15 atoms in the conventional cell
Cell: a = 3.779 Å, b = 5.682 Å, c = 10.057 Å, α = 97.94 °, β = 90.20 °, γ = 108.54 °
Mg ×1; neighbours 3 F at 1.91–2.03 Å, 2 O at 2.09–2.11 Å
Cu ×1; neighbours 2 O at 1.83–1.97 Å, 1 F at 2.36 Å
Cu ×1; neighbours 2 O at 1.86 Å
W ×1; neighbours 4 O at 1.74–2.00 Å, 2 F at 2.04–2.07 Å
W ×1; neighbours 4 O at 1.74–1.94 Å, 2 F at 2.04–2.22 Å
O ×1; neighbours 1 W at 1.74 Å, 1 Cu at 1.83 Å
O ×1; neighbours 1 W at 1.82 Å, 2 Mg at 2.09–2.11 Å
O ×1; neighbours 1 W at 1.74 Å, 1 Cu at 1.86 Å
O ×1; neighbours 2 W at 1.81–2.00 Å
O ×1; neighbours 2 W at 1.94 Å, 1 Cu at 1.97 Å
O ×1; neighbours 1 W at 1.74 Å, 1 Cu at 1.86 Å
F ×1; neighbours 1 W at 2.04 Å
F ×1; neighbours 1 Mg at 2.03 Å, 1 W at 2.04 Å
F ×1; neighbours 1 Mg at 1.93 Å, 1 W at 2.07 Å
F ×1; neighbours 1 Mg at 1.91 Å, 1 W at 2.22 Å, 1 Cu at 2.36 Å
Volume 202.5 Å³ per formula unit, formation energy -763 kcal/mol